## Li6JO4 in P4_2/nmc (No. 137): J = Cr, Mn, Fe and Cu (computed, ±0.03 eV/atom)

compound,a (Å),c (Å),formation energy (eV/atom)
Li6CrO4,6.644,4.520,-1.961
Li6MnO4,6.574,4.632,-2.066
Li6FeO4,6.559,4.569,-1.949
Li6CuO4,6.527,4.515,-1.822

* * *

## Li6AS4 in P4_2/nmc (No. 137): A = Cr, Mn, Fe and Cu

| compound | a (Å) | c (Å) | A–S distance (Å) | energy of formation (eV/atom) |
| --- | --- | --- | --- | --- |
| Li6CrS4 | 8.096 | 5.596 | 2.41 | -1.339 |
| Li6MnS4 | 8.007 | 5.738 | 2.43 | -1.460 |
| Li6FeS4 | 7.934 | 5.724 | 2.38 | -1.333 |
| Li6CuS4 | 7.996 | 5.538 | 2.32 | -1.222 |

* * *

## Li8MO6 in P6_3cm (No. 185): M = Ti, Zr and Hf

- Li8TiO6: a 5.514 Å, c 10.691 Å, formation energy -2.390 eV/atom
- Li8ZrO6: a 5.650 Å, c 10.687 Å, formation energy -2.377 eV/atom
- Li8HfO6: a 5.640 Å, c 10.697 Å, formation energy -2.396 eV/atom